Crystal structures (computed, machine-learned potential, ±0.05 eV per atom)

### Pb6In10S21
Space group P1 (No. 1), 37 atoms in the conventional cell
Cell: a = 3.841 Å, b = 13.816 Å, c = 15.668 Å, α = 95.61 °, β = 90.41 °, γ = 97.68 °
In ×1 at 0.3110 0.6245 0.5162; neighbours 6 S at 2.53–2.80 Å
In ×1 at 0.4782 0.9731 0.8719; neighbours 6 S at 2.53–2.79 Å
In ×1 at 0.8025 0.5720 0.3081; neighbours 6 S at 2.51–2.98 Å
In ×1 at 0.2304 0.4288 0.6927; neighbours 6 S at 2.51–2.93 Å
In ×1 at 0.0958 0.2007 0.9819; neighbours 6 S at 2.58–2.79 Å
In ×1 at 0.2675 0.5278 0.1086; neighbours 6 S at 2.57–2.67 Å
In ×1 at 0.6882 0.3759 0.4849; neighbours 6 S at 2.53–2.78 Å
In ×1 at 0.7404 0.4727 0.8923; neighbours 6 S at 2.57–2.66 Å
In ×1 at 0.9012 0.7998 0.0190; neighbours 6 S at 2.58–2.79 Å
In ×1 at 0.5169 0.0276 0.1288; neighbours 6 S at 2.53–2.78 Å
Pb ×1 at 0.9341 0.8521 0.2927; neighbours 8 S at 2.75–3.33 Å
Pb ×1 at 0.8379 0.7275 0.7584; neighbours 8 S at 2.79–3.50 Å
Pb ×1 at 0.0620 0.1482 0.7080; neighbours 8 S at 2.76–3.40 Å
Pb ×1 at 0.1511 0.2727 0.2425; neighbours 8 S at 2.80–3.51 Å
Pb ×1 at 0.8732 0.8999 0.5663; neighbours 8 S at 2.80–3.45 Å
Pb ×1 at 0.1163 0.1003 0.4345; neighbours 8 S at 2.81–3.43 Å
S ×1 at 0.5213 0.0694 0.5951; neighbours 6 Pb at 2.76–3.43 Å
S ×1 at 0.3968 0.7951 0.9048; neighbours 3 In at 2.54–2.62 Å, 2 Pb at 3.01–3.12 Å
S ×1 at 0.4764 0.9311 0.4056; neighbours 6 Pb at 2.75–3.45 Å
S ×1 at 0.6877 0.3439 0.7612; neighbours 3 In at 2.53–2.57 Å, 2 Pb at 3.27–3.40 Å
S ×1 at 0.7202 0.4374 0.1874; neighbours 3 In at 2.51–2.67 Å, 2 Pb at 3.13–3.17 Å
S ×1 at 0.7432 0.5288 0.5996; neighbours 5 In at 2.62–2.93 Å, 1 Pb at 3.50 Å
S ×1 at 0.2842 0.5632 0.8136; neighbours 3 In at 2.51–2.66 Å, 2 Pb at 3.09–3.20 Å
S ×1 at 0.4260 0.8429 0.1264; neighbours 3 In at 2.53–2.59 Å, 2 Pb at 3.23 Å
S ×1 at 0.3631 0.7652 0.6340; neighbours 1 In at 2.53 Å, 4 Pb at 2.79–3.07 Å
S ×1 at 0.1999 0.3912 0.9756; neighbours 4 In at 2.62–2.66 Å
S ×1 at 0.9608 0.9473 0.7641; neighbours 2 In at 2.55 Å, 3 Pb at 2.97–3.11 Å
S ×1 at 0.3375 0.6568 0.2397; neighbours 3 In at 2.53–2.57 Å, 2 Pb at 3.33 Å
S ×1 at 0.8068 0.6093 0.0254; neighbours 4 In at 2.62–2.66 Å
S ×1 at 0.6008 0.2055 0.0962; neighbours 3 In at 2.54–2.62 Å, 2 Pb at 3.03–3.09 Å
S ×1 at 0.9989 0.0003 0.0005; neighbours 6 In at 2.77–2.79 Å
S ×1 at 0.1525 0.3004 0.5639; neighbours 3 In at 2.54–2.56 Å, 2 Pb at 3.22–3.25 Å
S ×1 at 0.6278 0.2351 0.3670; neighbours 1 In at 2.53 Å, 4 Pb at 2.80–3.07 Å
S ×1 at 0.0342 0.0533 0.2367; neighbours 2 In at 2.55 Å, 3 Pb at 2.97–3.11 Å
S ×1 at 0.5710 0.1578 0.8745; neighbours 3 In at 2.53–2.59 Å, 2 Pb at 3.23 Å
S ×1 at 0.8449 0.6998 0.4371; neighbours 3 In at 2.54–2.56 Å, 2 Pb at 3.23–3.25 Å
S ×1 at 0.2104 0.4715 0.4020; neighbours 5 In at 2.62–2.98 Å, 1 Pb at 3.51 Å
Volume 819.8 Å³ per formula unit, formation energy -25.00 eV per formula unit

### Pb6In10S21
Space group P1 (No. 1), 37 atoms in the conventional cell
Cell: a = 3.834 Å, b = 13.830 Å, c = 15.656 Å, α = 95.68 °, β = 90.03 °, γ = 97.95 °
In ×1 at 0.3116 0.6246 0.5166; neighbours 6 S at 2.53–2.75 Å
In ×1 at 0.4849 0.9730 0.8719; neighbours 6 S at 2.52–2.78 Å
In ×1 at 0.7916 0.5714 0.3086; neighbours 6 S at 2.51–2.88 Å
In ×1 at 0.2200 0.4289 0.6925; neighbours 6 S at 2.51–2.88 Å
In ×1 at 0.0995 0.2008 0.9815; neighbours 6 S at 2.58–2.79 Å
In ×1 at 0.2650 0.5282 0.1087; neighbours 6 S at 2.57–2.66 Å
In ×1 at 0.6875 0.3757 0.4844; neighbours 6 S at 2.53–2.75 Å
In ×1 at 0.7370 0.4726 0.8922; neighbours 6 S at 2.57–2.66 Å
In ×1 at 0.8992 0.8000 0.0195; neighbours 6 S at 2.58–2.79 Å
In ×1 at 0.5128 0.0277 0.1290; neighbours 6 S at 2.53–2.78 Å
Pb ×1 at 0.9249 0.8514 0.2939; neighbours 8 S at 2.75–3.33 Å
Pb ×1 at 0.8592 0.7275 0.7589; neighbours 8 S at 2.82–3.51 Å
Pb ×1 at 0.0725 0.1487 0.7067; neighbours 8 S at 2.75–3.34 Å
Pb ×1 at 0.1350 0.2733 0.2421; neighbours 8 S at 2.82–3.50 Å
Pb ×1 at 0.9395 0.9001 0.5679; neighbours 8 S at 2.90–3.26 Å
Pb ×1 at 0.0501 0.1000 0.4325; neighbours 8 S at 2.92–3.26 Å
S ×1 at 0.5332 0.0687 0.5942; neighbours 6 Pb at 2.75–3.24 Å
S ×1 at 0.3969 0.7952 0.9049; neighbours 3 In at 2.54–2.62 Å, 2 Pb at 3.05–3.06 Å
S ×1 at 0.4661 0.9315 0.4064; neighbours 6 Pb at 2.75–3.26 Å
S ×1 at 0.6763 0.3438 0.7611; neighbours 3 In at 2.53–2.57 Å, 2 Pb at 3.32–3.34 Å
S ×1 at 0.7189 0.4374 0.1873; neighbours 3 In at 2.51–2.66 Å, 2 Pb at 3.13 Å
S ×1 at 0.7552 0.5286 0.5993; neighbours 5 In at 2.62–2.88 Å, 1 Pb at 3.51 Å
S ×1 at 0.2818 0.5632 0.8135; neighbours 3 In at 2.51–2.65 Å, 2 Pb at 3.13–3.15 Å
S ×1 at 0.4211 0.8431 0.1270; neighbours 3 In at 2.53–2.58 Å, 2 Pb at 3.23 Å
S ×1 at 0.3795 0.7656 0.6342; neighbours 1 In at 2.53 Å, 4 Pb at 2.82–2.94 Å
S ×1 at 0.1963 0.3913 0.9756; neighbours 4 In at 2.62–2.66 Å
S ×1 at 0.9715 0.9469 0.7639; neighbours 2 In at 2.56 Å, 3 Pb at 2.99–3.07 Å
S ×1 at 0.3325 0.6567 0.2400; neighbours 3 In at 2.53–2.57 Å, 2 Pb at 3.31–3.33 Å
S ×1 at 0.8054 0.6095 0.0253; neighbours 4 In at 2.62–2.66 Å
S ×1 at 0.6020 0.2055 0.0961; neighbours 3 In at 2.54–2.62 Å, 2 Pb at 3.05 Å
S ×1 at 0.9997 0.0003 0.0006; neighbours 6 In at 2.78–2.79 Å
S ×1 at 0.1497 0.3004 0.5638; neighbours 3 In at 2.54–2.56 Å, 2 Pb at 3.20–3.26 Å
S ×1 at 0.6160 0.2349 0.3668; neighbours 1 In at 2.53 Å, 4 Pb at 2.82–2.92 Å
S ×1 at 0.0261 0.0536 0.2371; neighbours 2 In at 2.56 Å, 3 Pb at 2.99–3.06 Å
S ×1 at 0.5777 0.1575 0.8741; neighbours 3 In at 2.52–2.58 Å, 2 Pb at 3.24 Å
S ×1 at 0.8488 0.6999 0.4373; neighbours 3 In at 2.54–2.56 Å, 2 Pb at 3.21–3.25 Å
S ×1 at 0.2262 0.4717 0.4016; neighbours 5 In at 2.62–2.88 Å, 1 Pb at 3.50 Å
Volume 818.1 Å³ per formula unit, formation energy -25.00 eV per formula unit

### In2SnPb
Space group P4mm (No. 99), 4 atoms in the conventional cell
Cell: a = 3.390 Å, c = 9.362 Å
In ×1 at 0.0000 0.0000 0.5003; neighbours 8 In at 3.29–3.39 Å, 4 Sn at 3.29 Å
In ×1 at 0.5000 0.5000 0.7405; neighbours 8 In at 3.29–3.39 Å, 4 Pb at 3.41 Å
Sn ×1 at 0.5000 0.5000 0.2597; neighbours 4 In at 3.29 Å, 4 Sn at 3.39 Å, 4 Pb at 3.42 Å
Pb ×1 at 0.0000 0.0000 0.9995; neighbours 4 Pb at 3.39 Å, 4 In at 3.41 Å, 4 Sn at 3.42 Å
Volume 107.6 Å³ per formula unit, formation energy 0.13 eV per formula unit

### In2SnPb
Space group P1 (No. 1), 4 atoms in the conventional cell
Cell: a = 4.543 Å, b = 4.621 Å, c = 5.744 Å, α = 104.54 °, β = 103.90 °, γ = 100.14 °
In ×1 at 0.7708 0.5542 0.0778; neighbours 3 Sn at 2.95–3.05 Å, 3 Pb at 3.08–3.53 Å, 2 In at 3.16–3.26 Å
In ×1 at 0.7593 0.0768 0.5478; neighbours 2 Sn at 3.03–3.38 Å, 3 Pb at 3.07–3.18 Å, 2 In at 3.16–3.26 Å
Sn ×1 at 0.2187 0.1772 0.1772; neighbours 5 In at 2.95–3.38 Å, 2 Pb at 3.14–3.27 Å
Pb ×1 at 0.2512 0.6917 0.6972; neighbours 6 In at 3.07–3.53 Å, 2 Sn at 3.14–3.27 Å
Volume 109.7 Å³ per formula unit, formation energy 0.25 eV per formula unit